# Relaxed crystal structures (calculated, ±1.2 kcal/mol per atom)

MgCoBiO5
Space group P2_1/c (No. 14), 32 atoms in the conventional cell
Cell: a = 5.253 Å, b = 10.298 Å, c = 8.207 Å, β = 110.10 °
Mg ×4 at 0.9622 0.0890 0.3320; neighbours 6 O at 1.98–2.25 Å
Co ×4 at 0.3620 0.3832 0.5517; neighbours 5 O at 1.86–2.30 Å
Bi ×4 at 0.4670 0.8950 0.3433; neighbours 6 O at 2.05–2.15 Å
O ×4 at 0.6567 0.9476 0.1635; neighbours 2 Co at 1.86–2.30 Å, 1 Bi at 2.11 Å, 1 Mg at 2.25 Å
O ×4 at 0.1941 0.0316 0.1868; neighbours 1 Co at 1.86 Å, 1 Mg at 2.06 Å, 1 Bi at 2.10 Å
O ×4 at 0.3159 0.7901 0.8129; neighbours 1 Co at 1.93 Å, 1 Mg at 1.98 Å, 1 Bi at 2.05 Å
O ×4 at 0.7402 0.4571 0.9902; neighbours 2 Mg at 2.08–2.20 Å, 2 Bi at 2.12–2.15 Å
O ×4 at 0.7926 0.7166 0.0002; neighbours 1 Co at 1.88 Å, 1 Mg at 2.02 Å, 1 Bi at 2.10 Å
Volume 104.2 Å³ per formula unit, formation energy -264 kcal/mol

Mo3WTe4S4
Space group P3m1 (No. 156), 12 atoms in the conventional cell
Cell: a = 3.324 Å, c = 34.224 Å
Te ×1 at 0.3333 0.6667 0.7097; neighbours 3 W at 2.69 Å
Te ×1 at 0.6667 0.3333 0.0419; neighbours 3 Mo at 2.68 Å
Te ×1 at 0.6667 0.3333 0.1515; neighbours 3 Mo at 2.68 Å
Te ×1 at 0.3333 0.6667 0.5997; neighbours 3 W at 2.69 Å
Mo ×1 at 0.3333 0.6667 0.0966; neighbours 6 Te at 2.68 Å, 6 Mo at 3.32 Å
Mo ×1 at 0.3333 0.6667 0.4631; neighbours 6 S at 2.44 Å
Mo ×1 at 0.6667 0.3333 0.2884; neighbours 6 S at 2.44 Å
W ×1 at 0.6667 0.3333 0.6548; neighbours 6 Te at 2.69 Å, 6 W at 3.32 Å
S ×1 at 0.3333 0.6667 0.3325; neighbours 3 Mo at 2.44 Å
S ×1 at 0.6667 0.3333 0.4190; neighbours 3 Mo at 2.44 Å
S ×1 at 0.6667 0.3333 0.5072; neighbours 3 Mo at 2.44 Å
S ×1 at 0.3333 0.6667 0.2443; neighbours 3 Mo at 2.44 Å
Volume 327.5 Å³ per formula unit, formation energy -137 kcal/mol

TlGeCl3
Space group P2_1/m (No. 11), 10 atoms in the conventional cell
Cell: a = 5.666 Å, b = 6.796 Å, c = 7.443 Å, β = 104.01 °
Tl ×2 at 0.8210 0.2500 0.2123; neighbours 9 Cl at 3.24–3.58 Å
Ge ×2 at 0.5870 0.2500 0.6156; neighbours 3 Cl at 2.31 Å
Cl ×4 at 0.6996 0.0009 0.8294; neighbours 1 Ge at 2.31 Å, 3 Tl at 3.24–3.36 Å
Cl ×2 at 0.8151 0.7500 0.3642; neighbours 1 Ge at 2.32 Å, 3 Tl at 3.32–3.58 Å
Volume 139.0 Å³ per formula unit, formation energy -117 kcal/mol

AgCaAsO5
Space group P2_12_12_1 (No. 19), 32 atoms in the conventional cell
Cell: a = 5.912 Å, b = 7.428 Å, c = 9.616 Å
Ca ×4 at 0.4985 0.1808 0.8378; neighbours 8 O at 2.37–2.90 Å
Ag ×4 at 0.7456 0.2511 0.5007; neighbours 6 O at 1.96–2.62 Å
As ×4 at 0.9679 0.8984 0.6724; neighbours 4 O at 1.66–1.78 Å
O ×4 at 0.9965 0.0656 0.5415; neighbours 1 As at 1.78 Å, 2 Ag at 2.05–2.06 Å, 1 Ca at 2.68 Å
O ×4 at 0.8824 0.7294 0.5705; neighbours 1 As at 1.67 Å, 2 Ca at 2.44 Å
O ×4 at 0.2207 0.8807 0.7466; neighbours 1 As at 1.66 Å, 2 Ca at 2.37–2.90 Å, 1 Ag at 2.62 Å
O ×4 at 0.7538 0.9424 0.7799; neighbours 1 As at 1.67 Å, 2 Ca at 2.39–2.70 Å, 1 Ag at 2.56 Å
O ×4 at 0.4943 0.1237 0.5922; neighbours 2 Ag at 1.96 Å, 1 Ca at 2.40 Å
Volume 105.6 Å³ per formula unit, formation energy -285 kcal/mol

PrIrSi
Space group P2_13 (No. 198), 12 atoms in the conventional cell
Cell: a = 6.300 Å
Pr ×4 at 0.3753 0.3753 0.3753; neighbours 7 Ir at 3.07–3.73 Å, 7 Si at 3.14–3.65 Å, 6 Pr at 3.86 Å
Si ×4 at 0.6631 0.6631 0.6631; neighbours 3 Ir at 2.31 Å, 7 Pr at 3.14–3.65 Å
Ir ×4 at 0.0687 0.0687 0.0687; neighbours 3 Si at 2.31 Å, 7 Pr at 3.07–3.73 Å
Volume 62.5 Å³ per formula unit, formation energy -65 kcal/mol
Same arrangement of atoms: LaRhSi, CeRhSi, NdIrSi, EuIrP

LiNi6Si6
Space group P6/mmm (No. 191), 39 atoms in the conventional cell
Cell: a = 8.406 Å, c = 7.552 Å
Li ×2 at 0.6667 0.3333 0.0000; neighbours 8 Si at 2.59–2.78 Å, 12 Ni at 3.06–3.10 Å
Li ×1 at 0.0000 0.0000 0.5000; neighbours 8 Si at 2.60–2.76 Å, 12 Ni at 3.09 Å
Si ×2 at 0.0000 0.0000 0.1561; neighbours 1 Si at 2.36 Å, 6 Ni at 2.52 Å, 1 Li at 2.60 Å
Si ×4 at 0.6667 0.3333 0.6567; neighbours 1 Si at 2.37 Å, 6 Ni at 2.51–2.53 Å, 1 Li at 2.59 Å
Si ×6 at 0.0000 0.3288 0.5000; neighbours 6 Ni at 2.34–2.36 Å, 1 Li at 2.76 Å
Si ×6 at 0.0000 0.3378 0.0000; neighbours 6 Ni at 2.35–2.37 Å, 2 Li at 2.78 Å
Ni ×6 at 0.5000 0.5000 0.7437; neighbours 6 Si at 2.34–2.51 Å, 4 Ni at 2.43 Å, 2 Li at 3.10 Å
Ni ×12 at 0.8332 0.6664 0.7527; neighbours 6 Si at 2.35–2.53 Å, 4 Ni at 2.43 Å, 2 Li at 3.06–3.09 Å
Volume 154.1 Å³ per formula unit, formation energy -136 kcal/mol

MgCoTiV4O12
Space group C2 (No. 5), 38 atoms in the conventional cell
Cell: a = 10.555 Å, b = 8.442 Å, c = 5.653 Å, β = 110.85 °
Mg ×2 at 0.0000 0.2924 0.5000; neighbours 4 O at 1.99 Å
Ti ×2 at 0.0000 0.9166 0.5000; neighbours 6 O at 1.80–2.10 Å
V ×4 at 0.7802 0.4029 0.9626; neighbours 4 O at 1.68–1.79 Å
V ×4 at 0.7754 0.6060 0.4315; neighbours 5 O at 1.82–2.14 Å
Co ×2 at 0.0000 0.0885 0.0000; neighbours 6 O at 2.06–2.11 Å
O ×4 at 0.6076 0.4247 0.8774; neighbours 1 V at 1.72 Å, 1 Ti at 2.03 Å, 1 Co at 2.06 Å
O ×4 at 0.8145 0.2068 0.9390; neighbours 2 V at 1.71–2.14 Å, 1 Co at 2.11 Å
O ×4 at 0.0893 0.1130 0.3925; neighbours 1 V at 1.90 Å, 1 Mg at 1.99 Å, 1 Co at 2.09 Å, 1 Ti at 2.10 Å
O ×4 at 0.8413 0.5059 0.7732; neighbours 2 V at 1.68–1.99 Å
O ×4 at 0.8617 0.4461 0.2919; neighbours 2 V at 1.79–1.95 Å, 1 Mg at 1.99 Å
O ×4 at 0.8705 0.7892 0.5330; neighbours 1 Ti at 1.80 Å, 1 V at 1.82 Å
Volume 235.4 Å³ per formula unit, formation energy -1078 kcal/mol

Co2La2I
Space group P6_3/mmc (No. 194), 10 atoms in the conventional cell
Cell: a = 4.072 Å, c = 17.720 Å
La ×4 at 0.0000 0.0000 0.6067; neighbours 6 Co at 3.02 Å, 3 I at 3.46 Å
Co ×4 at 0.6667 0.3333 0.0001; neighbours 3 Co at 2.35 Å, 6 La at 3.02 Å
I ×2 at 0.6667 0.3333 0.7500; neighbours 6 La at 3.46 Å
Volume 127.2 Å³ per formula unit, formation energy -73 kcal/mol
Same arrangement of atoms: Co2Gd2I, Co2Ho2I, Co2Dy2I, Ni2La2I